Crystal structures (computed, from a machine-learned potential, ±1.2 kcal/mol per atom)

### PbCl2O6
Space group Fdd2 (No. 43), 72 atoms in the conventional cell
Cell: a = 11.510 Å, b = 12.554 Å, c = 7.488 Å
Pb ×8 at 0.5000 0.5000 0.2468; neighbours 8 O at 2.57–2.69 Å, 2 Cl at 3.51 Å
Cl ×16 at 0.3022 0.5220 0.6915; neighbours 3 O at 1.46–1.51 Å, 1 Pb at 3.51 Å
O ×16 at 0.3738 0.5442 0.5343; neighbours 1 Cl at 1.46 Å, 1 Pb at 2.66 Å
O ×16 at 0.5155 0.3706 0.9814; neighbours 1 Cl at 1.49 Å, 1 Pb at 2.57 Å
O ×16 at 0.9595 0.3055 0.8831; neighbours 1 Cl at 1.51 Å, 2 Pb at 2.65–2.69 Å
Volume 135.2 Å³ per formula unit, formation energy -55 kcal/mol

### Dy4CrGa12
Space group Im-3m (No. 229), 34 atoms in the conventional cell
Cell: a = 8.529 Å
Dy ×8 at 0.2500 0.2500 0.7500; neighbours 12 Ga at 3.02–3.03 Å, 2 Cr at 3.69 Å, 6 Dy at 4.26 Å
Cr ×2 at 0.5000 0.5000 0.5000; neighbours 6 Ga at 2.46 Å, 8 Dy at 3.69 Å
Ga ×12 at 0.0000 0.0000 0.7112; neighbours 1 Cr at 2.46 Å, 4 Ga at 2.79 Å, 4 Dy at 3.03 Å
Ga ×12 at 0.5000 0.0000 0.7500; neighbours 8 Ga at 2.79–3.02 Å, 4 Dy at 3.02 Å
Volume 310.2 Å³ per formula unit, formation energy -232 kcal/mol
Same arrangement of atoms: Ho4NiGa12, Ho4FeGa12, Y4PtGa12, Dy4PdGa12

### MgCrW2TeO12
Space group P1 (No. 1), 17 atoms in the conventional cell
Cell: a = 5.058 Å, b = 5.295 Å, c = 7.338 Å, α = 93.33 °, β = 90.33 °, γ = 90.90 °
Mg ×1 at 0.4924 0.9179 0.2673; neighbours 6 O at 1.94–2.39 Å
Cr ×1 at 0.0074 0.9646 0.0081; neighbours 6 O at 1.70–2.06 Å
Te ×1 at 0.4999 0.4880 0.5010; neighbours 6 O at 1.87–1.95 Å
W ×1 at 0.0084 0.9954 0.5179; neighbours 6 O at 1.76–2.07 Å
W ×1 at 0.5206 0.4667 0.9913; neighbours 6 O at 1.75–2.11 Å
O ×1 at 0.3119 0.8022 0.5520; neighbours 1 W at 1.88 Å, 1 Te at 1.95 Å, 1 Mg at 2.39 Å
O ×1 at 0.1125 0.9977 0.2633; neighbours 1 Cr at 1.94 Å, 1 W at 1.94 Å, 1 Mg at 1.97 Å
O ×1 at 0.2832 0.2156 0.9641; neighbours 1 W at 1.78 Å, 1 Cr at 1.95 Å
O ×1 at 0.1891 0.3111 0.5644; neighbours 1 Te at 1.89 Å, 1 W at 1.90 Å
O ×1 at 0.7935 0.2907 0.0524; neighbours 1 W at 1.75 Å, 1 Cr at 2.06 Å
O ×1 at 0.3912 0.5240 0.2576; neighbours 1 Te at 1.89 Å, 1 W at 2.07 Å, 1 Mg at 2.14 Å
O ×1 at 0.6218 0.4913 0.7425; neighbours 1 Te at 1.87 Å, 1 W at 1.91 Å
O ×1 at 0.2049 0.7142 0.9563; neighbours 1 Cr at 1.70 Å, 1 W at 2.11 Å
O ×1 at 0.7855 0.7069 0.4378; neighbours 1 Te at 1.91 Å, 1 W at 1.95 Å, 1 Mg at 2.28 Å
O ×1 at 0.6889 0.8013 0.0534; neighbours 1 Cr at 1.86 Å, 1 Mg at 1.94 Å, 1 W at 1.98 Å
O ×1 at 0.9104 0.9865 0.7475; neighbours 1 W at 1.76 Å, 1 Cr at 1.98 Å
O ×1 at 0.6783 0.1842 0.4349; neighbours 1 Te at 1.90 Å, 1 Mg at 2.03 Å, 1 W at 2.07 Å
Volume 196.2 Å³ per formula unit, formation energy -754 kcal/mol

### YbBr3
Space group R-3 (No. 148), 24 atoms in the conventional cell
Cell: a = 6.954 Å, c = 18.975 Å
Yb ×6 at 0.6667 0.3333 0.4998; neighbours 6 Br at 2.75 Å
Br ×18 at 0.6474 0.6482 0.4173; neighbours 2 Yb at 2.75 Å
Volume 132.5 Å³ per formula unit, formation energy -180 kcal/mol
Same arrangement of atoms: FeBr3, CrCl3, YI3, BiI3

### La2MnGaO6
Space group P2_1/c (No. 14), 20 atoms in the conventional cell
Cell: a = 5.447 Å, b = 5.438 Å, c = 9.633 Å, β = 123.50 °
La ×4 at 0.2410 0.0280 0.7485; neighbours 12 O at 2.38–3.29 Å
Mn ×2 at 0.0000 0.5000 0.5000; neighbours 6 O at 1.92–2.17 Å
Ga ×2 at 0.5000 0.5000 0.0000; neighbours 6 O at 1.93–2.00 Å
O ×4 at 0.3365 0.4896 0.7644; neighbours 1 Ga at 1.93 Å, 1 Mn at 2.17 Å, 4 La at 2.38–3.09 Å
O ×4 at 0.8241 0.7229 0.0385; neighbours 1 Mn at 1.93 Å, 1 Ga at 2.00 Å, 4 La at 2.46–3.29 Å
O ×4 at 0.7648 0.2849 0.5401; neighbours 1 Mn at 1.92 Å, 1 Ga at 2.00 Å, 4 La at 2.44–3.25 Å
Volume 119.0 Å³ per formula unit, formation energy -700 kcal/mol

### ErRu2P2
Space group I4/mmm (No. 139), 10 atoms in the conventional cell
Cell: a = 4.015 Å, c = 9.392 Å
Er ×2 at 0.5000 0.5000 0.5000; neighbours 10 P at 3.07–3.54 Å, 8 Ru at 3.09 Å, 4 Er at 4.01 Å
P ×4 at 0.0000 0.0000 0.6235; neighbours 1 P at 2.32 Å, 4 Ru at 2.33 Å, 5 Er at 3.07–3.54 Å
Ru ×4 at 0.0000 0.5000 0.7500; neighbours 4 P at 2.33 Å, 4 Ru at 2.84 Å, 4 Er at 3.09 Å
Volume 75.7 Å³ per formula unit, formation energy -123 kcal/mol
Same arrangement of atoms: NpRu2Si2, TbRh2Ge2, EuNi2Si2, LaPd2Ge2